# Mixtures of solids and their lowest-energy products at 0 K (calculated)

EuBr3 + GeBr4: no products of lower energy found

3 Ag2O + 2 Tl = 6 Ag + Tl2O3
Formation energies (kcal/mol): Ag2O -8.3; Tl 0.0; Ag 0.0; Tl2O3 -97.7.
ΔE = 6×(0.0) + 1×(-97.7) − 3×(-8.3) − 2×(0.0) ≈ -73 ± 5 kcal/mol